## Relaxed crystal structures (calculated, ±0.05 eV/atom)

RbMg6Sn
Space group Pm (No. 6), 16 atoms in the conventional cell
Cell: a = 6.258 Å, b = 4.948 Å, c = 15.084 Å, β = 97.44 °
Rb ×1 at 0.2023 0.0000 0.7333
Rb ×1 at 0.3584 0.0000 0.2010
Mg ×1 at 0.0276 0.5000 0.9639
Mg ×1 at 0.5435 0.5000 0.9665
Mg ×1 at 0.9833 0.5000 0.3358
Mg ×1 at 0.2850 0.0000 0.9603
Mg ×1 at 0.8161 0.0000 0.0583
Mg ×1 at 0.7664 0.0000 0.4201
Mg ×1 at 0.9148 0.5000 0.5443
Mg ×1 at 0.4902 0.5000 0.3952
Mg ×1 at 0.7060 0.5000 0.7495
Mg ×1 at 0.6655 0.0000 0.6202
Mg ×1 at 0.2514 0.0000 0.4629
Mg ×1 at 0.7530 0.0000 0.8617
Sn ×1 at 0.3940 0.5000 0.5833
Sn ×1 at 0.8424 0.5000 0.1435
Volume 231.6 Å³ per formula unit, formation energy 0.051 eV/atom

RbMg6Sn
Space group Pm (No. 6), 8 atoms in the conventional cell
Cell: a = 6.664 Å, b = 5.164 Å, c = 6.664 Å, β = 110.61 °
Rb ×1 at 0.3885 0.5000 0.6143
Mg ×1 at 0.3082 0.5000 0.0950
Mg ×1 at 0.9060 0.5000 0.6876
Mg ×1 at 0.1013 0.0000 0.3020
Mg ×1 at 0.7013 0.0000 0.8984
Mg ×1 at 0.6307 0.0000 0.3659
Mg ×1 at 0.1609 0.0000 0.8407
Sn ×1 at 0.8030 0.5000 0.1962
Volume 214.6 Å³ per formula unit, formation energy 0.135 eV/atom